## Relaxed crystal structure (calculated, ±0.7 kcal/mol per atom)

### Li4Mn7O2F14
Space group C2/m (No. 12), 54 atoms in the conventional cell
Cell: a = 10.270 Å, b = 6.315 Å, c = 10.901 Å, β = 110.79 °
Li ×4 at 0.5736 0.0000 0.2109
Li ×4 at 0.4121 0.5000 0.2977
Mn ×4 at 0.2171 0.0000 0.2354
Mn ×4 at 0.2500 0.2500 0.0000
Mn ×2 at 0.0000 0.5000 0.5000
Mn ×4 at 0.7500 0.2500 0.5000
O ×4 at 0.8631 0.5000 0.5943
F ×8 at 0.1342 0.7366 0.1268
F ×4 at 0.1390 0.5000 0.8729
F ×4 at 0.1371 0.0000 0.8853
F ×8 at 0.1392 0.2660 0.6400
F ×4 at 0.3899 0.5000 0.6343
Volume 330.5 Å³ per formula unit, formation energy -1752 kcal/mol